Crystal structures of CrRu2Sn (computed, ±3 kJ/mol)

1) Fm-3m, 58.7 Å³ per formula unit, relative energy 0.0 kJ/mol; a = 6.168 Å
   Cr (0.500, 0.000, 0.000): 8 Ru at 2.67 Å, 6 Sn at 3.08 Å
   Sn (0.000, 0.000, 0.000): 8 Ru at 2.67 Å, 6 Cr at 3.08 Å
   Ru (0.750, 0.750, 0.250): 4 Sn at 2.67 Å, 4 Cr at 2.67 Å, 6 Ru at 3.08 Å

2) Cm, 63.1 Å³ per formula unit, relative energy 131.6 kJ/mol; a = 9.024 Å, b = 2.939 Å, c = 6.171 Å, β = 129.5 °
   Cr (0.815, 0.500, 0.207): 6 Ru at 2.57–2.73 Å, 3 Sn at 2.92 Å, 2 Cr at 2.94 Å
   Sn (0.180, 0.000, 0.528): 6 Ru at 2.58–2.77 Å, 3 Cr at 2.92 Å, 2 Sn at 2.94 Å
   Ru (0.066, 0.500, 0.781): 3 Cr at 2.57–2.73 Å, 5 Ru at 2.62–2.94 Å, 3 Sn at 2.77 Å
   Ru (0.440, 0.500, 0.985): 3 Sn at 2.58–2.68 Å, 5 Ru at 2.62–2.94 Å, 3 Cr at 2.69–2.73 Å